Crystal structures (computed, ±5 kJ/mol per atom)

### NaPdHg2
Space group P4/mmm (No. 123), 4 atoms in the conventional cell
Cell: a = 4.393 Å, c = 3.816 Å
Na ×1 at 0.0000 0.0000 0.5000; neighbours 8 Hg at 2.91 Å, 4 Pd at 3.11 Å, 2 Na at 3.82 Å
Hg ×2 at 0.0000 0.5000 0.0000; neighbours 4 Pd at 2.91 Å, 4 Na at 2.91 Å, 4 Hg at 3.11 Å
Pd ×1 at 0.5000 0.5000 0.5000; neighbours 8 Hg at 2.91 Å, 4 Na at 3.11 Å
Volume 73.7 Å³ per formula unit, formation energy -88 kJ/mol

### Li2VC2O6
Space group Fdd2 (No. 43), 88 atoms in the conventional cell
Cell: a = 11.236 Å, b = 16.495 Å, c = 5.142 Å
Li ×16 at 0.7323 0.5792 0.8920; neighbours 5 O at 1.94–2.38 Å
V ×8 at 0.7500 0.7500 0.3514; neighbours 6 O at 2.09–2.24 Å
C ×16 at 0.7999 0.6016 0.4382; neighbours 3 O at 1.28 Å
O ×16 at 0.5278 0.5952 0.3638; neighbours 1 C at 1.28 Å, 1 Li at 1.97 Å, 1 V at 2.09 Å
O ×16 at 0.8198 0.5280 0.5042; neighbours 1 C at 1.28 Å, 2 Li at 1.95–2.38 Å, 1 V at 2.14 Å
O ×16 at 0.5516 0.6225 0.9509; neighbours 1 C at 1.29 Å, 2 Li at 1.94–2.17 Å, 1 V at 2.24 Å
Volume 119.1 Å³ per formula unit, formation energy -2041 kJ/mol

### YTmCd2
Space group Fm-3m (No. 225), 16 atoms in the conventional cell
Cell: a = 7.367 Å
Y ×4 at 0.5000 0.0000 0.0000; neighbours 8 Cd at 3.19 Å, 6 Tm at 3.68 Å
Tm ×4 at 0.0000 0.0000 0.0000; neighbours 8 Cd at 3.19 Å, 6 Y at 3.68 Å
Cd ×8 at 0.7500 0.7500 0.2500; neighbours 4 Tm at 3.19 Å, 4 Y at 3.19 Å
Volume 99.9 Å³ per formula unit, formation energy -140 kJ/mol

### CuLaO2
Space group R-3m (No. 166), 12 atoms in the conventional cell
Cell: a = 3.827 Å, c = 17.028 Å
La ×3 at 0.0000 0.0000 0.5000; neighbours 6 O at 2.44 Å
Cu ×3 at 0.6667 0.3333 0.3333; neighbours 2 O at 1.81 Å
O ×6 at 0.3333 0.6667 0.5604; neighbours 1 Cu at 1.81 Å, 3 La at 2.44 Å
Volume 72.0 Å³ per formula unit, formation energy -990 kJ/mol

### SnPO4
Space group P1 (No. 1), 24 atoms in the conventional cell
Cell: a = 4.722 Å, b = 5.277 Å, c = 12.335 Å, α = 95.57 °, β = 93.59 °, γ = 101.18 °
Sn ×1 at 0.3197 0.8632 0.3835; neighbours 5 O at 2.17–2.72 Å
Sn ×1 at 0.7973 0.6637 0.8417; neighbours 6 O at 2.00–2.07 Å
Sn ×1 at 0.8914 0.1089 0.6089; neighbours 5 O at 2.17–2.83 Å
Sn ×1 at 0.1804 0.3285 0.1584; neighbours 6 O at 1.99–2.08 Å
P ×1 at 0.7279 0.3861 0.3503; neighbours 4 O at 1.52–1.56 Å
P ×1 at 0.2382 0.2581 0.8981; neighbours 4 O at 1.53–1.54 Å
P ×1 at 0.2597 0.6310 0.6504; neighbours 4 O at 1.52–1.57 Å
P ×1 at 0.7442 0.7394 0.1032; neighbours 4 O at 1.53–1.55 Å
O ×1 at 0.5066 0.2442 0.2564; neighbours 1 P at 1.54 Å, 2 Sn at 2.04–2.72 Å
O ×1 at 0.5265 0.3135 0.8456; neighbours 1 P at 1.53 Å, 1 Sn at 2.04 Å
O ×1 at 0.4834 0.7594 0.7439; neighbours 1 P at 1.52 Å, 1 Sn at 2.02 Å
O ×1 at 0.4550 0.6834 0.1572; neighbours 1 P at 1.55 Å, 1 Sn at 2.06 Å
O ×1 at 0.6618 0.6431 0.3975; neighbours 1 P at 1.52 Å, 1 Sn at 2.17 Å
O ×1 at 0.2847 0.1859 0.0143; neighbours 1 P at 1.53 Å, 1 Sn at 1.99 Å
O ×1 at 0.3030 0.3686 0.5978; neighbours 1 P at 1.53 Å, 1 Sn at 2.17 Å
O ×1 at 0.6937 0.8076 0.9866; neighbours 1 P at 1.53 Å, 1 Sn at 2.00 Å
O ×1 at 0.7318 0.1961 0.4368; neighbours 1 P at 1.53 Å, 2 Sn at 2.33–2.37 Å
O ×1 at 0.1145 0.5053 0.9035; neighbours 1 P at 1.53 Å, 1 Sn at 2.00 Å
O ×1 at 0.2462 0.8248 0.5663; neighbours 1 P at 1.53 Å, 2 Sn at 2.33–2.50 Å
O ×1 at 0.8657 0.4910 0.0981; neighbours 1 P at 1.53 Å, 1 Sn at 1.99 Å
O ×1 at 0.0354 0.4399 0.3085; neighbours 1 P at 1.56 Å, 2 Sn at 2.08–2.43 Å
O ×1 at 0.0381 0.0282 0.8270; neighbours 1 P at 1.54 Å, 2 Sn at 2.07–2.83 Å
O ×1 at 0.9510 0.5611 0.6933; neighbours 1 P at 1.57 Å, 2 Sn at 2.07–2.46 Å
O ×1 at 0.9440 0.9691 0.1729; neighbours 1 P at 1.53 Å, 1 Sn at 2.04 Å
Volume 74.8 Å³ per formula unit, formation energy -1283 kJ/mol

### Ba2PbO4
Space group I4/mmm (No. 139), 14 atoms in the conventional cell
Cell: a = 4.284 Å, c = 13.205 Å
Ba ×4 at 0.0000 0.0000 0.3558; neighbours 9 O at 2.56–3.04 Å
Pb ×2 at 0.5000 0.5000 0.5000; neighbours 6 O at 2.14 Å
O ×4 at 0.5000 0.0000 0.5000; neighbours 2 Pb at 2.14 Å, 4 Ba at 2.87 Å
O ×4 at 0.5000 0.5000 0.3380; neighbours 1 Pb at 2.14 Å, 5 Ba at 2.56–3.04 Å
Volume 121.2 Å³ per formula unit, formation energy -1544 kJ/mol